## Relaxed crystal structure (calculated, ±0.7 kcal/mol per atom)

### CsIOF4
Space group Pnma (No. 62), 28 atoms in the conventional cell
Cell: a = 6.099 Å, b = 5.958 Å, c = 15.195 Å
Cs ×4 at 0.2874 0.7500 0.3980; neighbours 10 F at 3.12–3.79 Å, 3 O at 3.22–3.36 Å
I ×4 at 0.2700 0.7500 0.6616; neighbours 1 O at 1.75 Å, 4 F at 1.95–1.99 Å
O ×4 at 0.4879 0.2500 0.3998; neighbours 1 I at 1.75 Å, 3 Cs at 3.22–3.36 Å
F ×8 at 0.3476 0.4804 0.0831; neighbours 1 I at 1.95 Å, 3 Cs at 3.14–3.79 Å
F ×8 at 0.4011 0.9847 0.7381; neighbours 1 I at 1.99 Å, 2 Cs at 3.12–3.22 Å
Volume 138.0 Å³ per formula unit, formation energy -296 kcal/mol